Relaxed crystal structures (calculated, ±0.05 eV/atom)

### SrSnP2O8
Space group P-1 (No. 2), 24 atoms in the conventional cell
Cell: a = 5.539 Å, b = 6.759 Å, c = 9.128 Å, α = 110.64 °, β = 99.83 °, γ = 97.58 °
Sr ×2 at 0.2574 0.7665 0.0404; neighbours 9 O at 2.39–3.27 Å
Sn ×2 at 0.6687 0.8222 0.5492; neighbours 6 O at 1.94–2.31 Å
P ×2 at 0.3808 0.4330 0.2275; neighbours 4 O at 1.50–1.58 Å
P ×2 at 0.8435 0.0344 0.3014; neighbours 4 O at 1.49–1.61 Å
O ×2 at 0.8504 0.5627 0.8828; neighbours 1 P at 1.50 Å, 2 Sr at 2.39–2.59 Å
O ×2 at 0.6159 0.4930 0.1792; neighbours 1 P at 1.50 Å, 2 Sr at 2.43–3.27 Å
O ×2 at 0.6403 0.7935 0.7568; neighbours 1 P at 1.58 Å, 1 Sn at 2.00 Å, 1 Sr at 2.81 Å
O ×2 at 0.9484 0.0991 0.6882; neighbours 1 P at 1.56 Å, 1 Sn at 2.10 Å, 1 Sr at 2.81 Å
O ×2 at 0.0096 0.7377 0.5801; neighbours 1 P at 1.55 Å, 1 Sn at 2.05 Å
O ×2 at 0.2711 0.9983 0.8676; neighbours 1 P at 1.49 Å, 2 Sr at 2.59–2.70 Å
O ×2 at 0.3915 0.5924 0.4038; neighbours 1 P at 1.58 Å, 1 Sn at 1.94 Å
O ×2 at 0.6218 0.9672 0.3794; neighbours 1 P at 1.61 Å, 2 Sn at 2.10–2.31 Å, 1 Sr at 3.11 Å
Volume 154.1 Å³ per formula unit, formation energy -2.566 eV/atom

---

### Ti3H2O7
Space group C2 (No. 5), 48 atoms in the conventional cell
Cell: a = 28.902 Å, b = 3.571 Å, c = 9.208 Å, β = 108.41 °
Ti ×4 at 0.2866 0.3975 0.9173; neighbours 6 O at 1.76–2.42 Å
Ti ×4 at 0.3018 0.3919 0.2608; neighbours 6 O at 1.77–2.27 Å
Ti ×4 at 0.3473 0.3786 0.6338; neighbours 5 O at 1.76–2.08 Å
H ×4 at 0.3874 0.6077 0.4196; neighbours 1 O at 0.96 Å
H ×4 at 0.2382 0.6654 0.5076; neighbours 1 O at 0.98 Å
O ×4 at 0.3243 0.4107 0.8006; neighbours 2 Ti at 1.76–1.86 Å
O ×4 at 0.3303 0.3946 0.1164; neighbours 2 Ti at 1.77–1.87 Å
O ×4 at 0.3633 0.4333 0.4301; neighbours 1 H at 0.96 Å, 2 Ti at 1.97–2.08 Å
O ×4 at 0.3694 0.9167 0.6621; neighbours 2 Ti at 1.76–2.02 Å
O ×4 at 0.2157 0.8643 0.5158; neighbours 1 H at 0.98 Å, 2 Ti at 1.91–2.27 Å
O ×4 at 0.2199 0.3934 0.7432; neighbours 3 Ti at 1.88–2.08 Å
O ×4 at 0.2361 0.3963 0.0834; neighbours 4 Ti at 1.90–2.42 Å
Volume 225.4 Å³ per formula unit, formation energy -2.591 eV/atom

---

### Li2CoO2F
Space group P-3m1 (No. 164), 12 atoms in the conventional cell
Cell: a = 2.801 Å, c = 13.875 Å
Li ×2 at 0.6667 0.3333 0.3354; neighbours 3 F at 1.98 Å, 3 O at 2.08 Å
Li ×1 at 0.0000 0.0000 0.0000; neighbours 6 O at 2.08 Å
Li ×1 at 0.0000 0.0000 0.5000; neighbours 6 F at 1.98 Å
Co ×2 at 0.6667 0.3333 0.8328; neighbours 6 O at 1.91 Å
O ×2 at 0.6667 0.3333 0.0938; neighbours 3 Co at 1.91 Å, 3 Li at 2.08 Å
O ×2 at 0.0000 0.0000 0.2407; neighbours 3 Co at 1.91 Å, 3 Li at 2.08 Å
F ×2 at 0.6667 0.3333 0.5826; neighbours 6 Li at 1.98 Å
Volume 47.1 Å³ per formula unit, formation energy -2.248 eV/atom
Same arrangement of atoms: Li2FeO2F, Li2VO2F

---

### YOs2CP
Space group Cmcm (No. 63), 20 atoms in the conventional cell
Cell: a = 3.788 Å, b = 11.061 Å, c = 6.983 Å
Y ×4 at 0.5000 0.4567 0.7500; neighbours 4 C at 2.62 Å, 3 P at 3.05–3.12 Å, 10 Os at 3.15–3.49 Å, 4 Y at 3.62–3.79 Å
P ×4 at 0.0000 0.2322 0.7500; neighbours 6 Os at 2.40–2.45 Å, 3 Y at 3.05–3.12 Å
Os ×8 at 0.5000 0.1663 0.5532; neighbours 1 C at 1.88 Å, 3 P at 2.40–2.45 Å, 3 Os at 2.75 Å, 5 Y at 3.15–3.49 Å
C ×4 at 0.5000 0.0000 0.5000; neighbours 2 Os at 1.88 Å, 4 Y at 2.62 Å
Volume 73.2 Å³ per formula unit, formation energy -0.494 eV/atom

---

### Ba3SrCu4O10
Space group P1 (No. 1), 144 atoms in the conventional cell
Cell: a = 10.730 Å, b = 10.846 Å, c = 19.135 Å, α = 73.55 °, β = 73.83 °, γ = 89.96 °
Ba: neighbours 9 to 10 O at 2.61–3.63 Å
Sr: neighbours 9 O at 2.49–2.87 Å
Cu: neighbours 4 to 5 O at 1.79–2.46 Å
O: neighbours 1 to 2 Cu at 1.79–2.46 Å, 0 to 3 Sr at 2.49–2.87 Å, 0 to 4 Ba at 2.61–3.63 Å
Volume 255.5 Å³ per formula unit, formation energy -1.646 eV/atom

---

### Sr24Fe16O53
Space group C2/m (No. 12), 186 atoms in the conventional cell
Cell: a = 12.150 Å, b = 20.091 Å, c = 10.871 Å, β = 116.57 °
Sr ×2 at 0.5000 0.5000 0.5000; neighbours 10 O at 2.62–2.74 Å
Sr ×8 at 0.2489 0.6832 0.6249; neighbours 9 O at 2.51–2.77 Å
Sr ×4 at 0.2403 0.5000 0.6201; neighbours 11 O at 2.61–2.70 Å
Sr ×4 at 0.0000 0.1826 0.5000; neighbours 9 O at 2.48–2.72 Å
Sr ×8 at 0.0000 0.6811 0.2501; neighbours 9 O at 2.42–2.78 Å
Sr ×4 at 0.2483 0.5000 0.1243; neighbours 10 O at 2.62–2.75 Å
Sr ×4 at 0.0002 0.5000 0.2600; neighbours 11 O at 2.61–2.70 Å
Sr ×8 at 0.2500 0.3165 0.1246; neighbours 9 O at 2.52–2.73 Å
Sr ×2 at 0.5000 0.5000 0.0000; neighbours 10 O at 2.63–2.74 Å
Sr ×4 at 0.0000 0.1811 0.0000; neighbours 9 O at 2.42–2.75 Å
Fe ×4 at 0.0000 0.4017 0.5000; neighbours 6 O at 1.88–1.98 Å
Fe ×8 at 0.2503 0.4050 0.3750; neighbours 6 O at 1.91–2.02 Å
Fe ×8 at 0.0002 0.8962 0.2505; neighbours 5 O at 1.84–1.90 Å
Fe ×8 at 0.7499 0.4051 0.1248; neighbours 6 O at 1.91–2.02 Å
Fe ×4 at 0.0000 0.6039 0.0000; neighbours 5 O at 1.85–1.90 Å
O ×8 at 0.1226 0.4038 0.6835; neighbours 2 Fe at 1.88–1.96 Å, 4 Sr at 2.57–2.68 Å
O ×8 at 0.3814 0.4102 0.5718; neighbours 2 Fe at 1.84–2.02 Å, 4 Sr at 2.64–2.70 Å
O ×2 at 0.0000 0.5000 0.5000; neighbours 2 Fe at 1.98 Å, 4 Sr at 2.61 Å
O ×4 at 0.0000 0.3060 0.5000; neighbours 1 Fe at 1.92 Å, 5 Sr at 2.48–2.73 Å
O ×8 at 0.1228 0.4036 0.4392; neighbours 2 Fe at 1.88–1.96 Å, 4 Sr at 2.57–2.68 Å
O ×8 at 0.6189 0.5887 0.6906; neighbours 2 Fe at 1.85–2.02 Å, 4 Sr at 2.62–2.71 Å
O ×4 at 0.7524 0.5000 0.6237; neighbours 2 Fe at 1.91 Å, 4 Sr at 2.69–2.74 Å
O ×8 at 0.2549 0.3083 0.3735; neighbours 1 Fe at 1.94 Å, 5 Sr at 2.51–2.78 Å
O ×8 at 0.9991 0.1985 0.2509; neighbours 1 Fe at 1.90 Å, 5 Sr at 2.42–2.76 Å
O ×8 at 0.1189 0.5898 0.1781; neighbours 2 Fe at 1.85–2.02 Å, 4 Sr at 2.63–2.70 Å
O ×8 at 0.3810 0.4112 0.0720; neighbours 2 Fe at 1.86–2.02 Å, 4 Sr at 2.63–2.70 Å
O ×8 at 0.1187 0.5895 0.9407; neighbours 2 Fe at 1.85–2.02 Å, 4 Sr at 2.62–2.69 Å
O ×8 at 0.7460 0.6912 0.1191; neighbours 1 Fe at 1.94 Å, 5 Sr at 2.52–2.77 Å
O ×4 at 0.0000 0.3014 0.0000; neighbours 1 Fe at 1.90 Å, 5 Sr at 2.42–2.74 Å
O ×8 at 0.3813 0.5898 0.8092; neighbours 2 Fe at 1.85–2.02 Å, 4 Sr at 2.64–2.70 Å
O ×4 at 0.2479 0.5000 0.8714; neighbours 2 Fe at 1.91 Å, 4 Sr at 2.69–2.75 Å
Volume 1186.7 Å³ per formula unit, formation energy -2.479 eV/atom

* * *

Relaxed crystal structure

Na3Sb
Space group P6_3/mmc (No. 194), 8 atoms in the conventional cell
Cell: a = 5.294 Å, c = 9.423 Å
Na ×4 at 0.3333 0.6667 0.9175; neighbours 4 Sb at 3.13–3.44 Å, 7 Na at 3.16–3.44 Å
Na ×2 at 0.0000 0.0000 0.2500; neighbours 3 Sb at 3.06 Å, 6 Na at 3.44 Å
Sb ×2 at 0.6667 0.3333 0.7500; neighbours 11 Na at 3.06–3.44 Å
Volume 114.3 Å³ per formula unit, formation energy -0.538 eV/atom